Lowest-energy products of mixtures of solids, 0 K (computed)

XeF4 + SiF4: no products of lower energy found
15 HoCl3 + 4 Gd -> 4 GdCl3 + 3 Ho5Cl11   -175 ± 18 kcal/mol
Rb2S + Ru: no products of lower energy found
3 AgCl + Tm -> 3 Ag + TmCl3   -148 ± 3 kcal/mol
PBr5 + PbBr2: no products of lower energy found
2 AsCl5 + 5 Mn -> 2 As + 5 MnCl2   -427 ± 8 kcal/mol
2 BiCl3 + 3 Pb -> 2 Bi + 3 PbCl2   -72 ± 5 kcal/mol
2 TbCl3 + 3 Ca -> 2 Tb + 3 CaCl2   -90 ± 5 kcal/mol
Er2O3 + Re: no products of lower energy found
Gd2Se3 + Lu2Se3: no products of lower energy found

---

PbO + 2 Na -> Pb + Na2O   -197 ± 8 kJ/mol
EuSe + Ir: no products of lower energy found
3 HgCl2 + 2 Sc -> 3 Hg + 2 ScCl3   -1212 ± 20 kJ/mol
Cr2Te3 + Li2Te: no products of lower energy found
3 EuS + PbS2 -> Eu3S4 + PbS   -39 ± 20 kJ/mol
CrBr3 + WBr6: no products of lower energy found
AsF3 + 3 K -> As + 3 KF   -835 ± 13 kJ/mol
PrF3 + In: no products of lower energy found

---

Nd2S3 + Fe: no products of lower energy found
Na2S + MoS2: no products of lower energy found
HfTe2 + 4 Mn -> HfMn2 + 2 MnTe   −19 ± 30 kJ/mol
3 TiI4 + 6 Zn -> 2 TiI3 + 3 ZnI2 + TiZn3   −283 ± 40 kJ/mol
BeTe + 2 Na -> Be + Na2Te   −214 ± 15 kJ/mol
WCl6 + 2 Tb -> W + 2 TbCl3   −1412 ± 17 kJ/mol
CeBr3 + Sn: no products of lower energy found
10 Cs2Te + 5 TiTe2 -> 4 Cs5Te3 + Ti5Te8   −84 ± 120 kJ/mol

---

4 TlBr3 + 3 Al ⟶ Tl + 3 TlAlBr4   -317 ± 9 kcal/mol
3 Eu2O3 + 2 Ac ⟶ Ac2O3 + 6 EuO   -82 ± 8 kcal/mol
ReO2 + Gd2O3 ⟶ Gd2ReO5   -14 ± 3 kcal/mol
GeCl4 + GaCl3: no products of lower energy found
3 CoBr2 + 2 In ⟶ 3 Co + 2 InBr3   -37 ± 5 kcal/mol
7 Tb2Te3 + 3 Cs2Te ⟶ 2 Cs3Tb7Te12   -94 ± 30 kcal/mol
2 VF5 + Tc ⟶ TcF4 + 2 VF3   -98 ± 6 kcal/mol
2 Sb2Te3 + 3 W ⟶ 4 Sb + 3 WTe2   -6 ± 11 kcal/mol

---

EuCl2 + Os: no products of lower energy found
3 PbO2 + 6 Eu → Eu2O3 + 3 EuO + EuPb3   -29.38 ± 0.3 eV
HgCl2 + Sn → Hg + SnCl2   -1.08 ± 0.08 eV
LuN + NdN: no products of lower energy found

---

CaBr2 + Nb: no products of lower energy found

FeI2 + PmI3: no products of lower energy found

3 P2O5 + 10 Sc = 6 P + 5 Sc2O3
Formation energies (kcal/mol): P2O5 -363.7; Sc 0.0; P 0.0; Sc2O3 -459.5.
ΔE = 6×(0.0) + 5×(-459.5) − 3×(-363.7) − 10×(0.0) ≈ -1206 ± 14 kcal/mol

3 FeF2 + 2 Cr = 3 Fe + 2 CrF3
Formation energies (kcal/mol): FeF2 -170.7; Cr 0.0; Fe 0.0; CrF3 -274.4.
ΔE = 3×(0.0) + 2×(-274.4) − 3×(-170.7) − 2×(0.0) ≈ -37 ± 5 kcal/mol

Mn3N2 + 2 Pm = 3 Mn + 2 PmN
Formation energies (kcal/mol): Mn3N2 -40.7; Pm 0.0; Mn 0.0; PmN -76.2.
ΔE = 3×(0.0) + 2×(-76.2) − 1×(-40.7) − 2×(0.0) ≈ -112 ± 14 kcal/mol

HfBr4 + TiBr4: no products of lower energy found

Sb2O5 + SrO = SrSb2O6
Formation energies (kcal/mol): Sb2O5 -243; SrO -142; SrSb2O6 -453.
ΔE = 1×(-453) − 1×(-243) − 1×(-142) = -68 ± 3 kcal/mol

MgBr2 + Pb: no products of lower energy found